Crystal structures (calculated, ±1.2 kcal/mol per atom)

### Dy2Mo3Si4
Space group P2_1/c (No. 14), 18 atoms in the conventional cell
Cell: a = 6.826 Å, b = 6.865 Å, c = 6.710 Å, β = 109.15 °
Dy ×4; neighbours 7 Si at 2.79–3.01 Å, 8 Mo at 3.22–3.66 Å, 3 Dy at 3.38–3.53 Å
Si ×4; neighbours 4 Mo at 2.53–2.66 Å, 1 Si at 2.53 Å, 4 Dy at 2.79–3.01 Å
Si ×4; neighbours 1 Si at 2.51 Å, 5 Mo at 2.52–2.68 Å, 3 Dy at 2.80–2.87 Å
Mo ×2; neighbours 6 Si at 2.64–2.68 Å, 4 Mo at 2.98–3.03 Å, 4 Dy at 3.22 Å
Mo ×4; neighbours 6 Si at 2.52–2.62 Å, 4 Mo at 2.98–3.55 Å, 6 Dy at 3.22–3.66 Å
Volume 148.5 Å³ per formula unit, formation energy -143 kcal/mol

### PbSiN2
Space group Pna2_1 (No. 33), 16 atoms in the conventional cell
Cell: a = 5.580 Å, b = 7.497 Å, c = 5.055 Å
Si ×4; neighbours 4 N at 1.74–1.76 Å
Pb ×4; neighbours 5 N at 2.32–3.13 Å
N ×4; neighbours 2 Si at 1.74–1.76 Å, 2 Pb at 2.41–2.57 Å
N ×4; neighbours 2 Si at 1.74–1.76 Å, 3 Pb at 2.32–3.13 Å
Volume 52.9 Å³ per formula unit, formation energy -39 kcal/mol